Crystal structures (calculated, ±0.7 kcal/mol per atom)

### Cu6InO8
Space group Fm-3m (No. 225), 60 atoms in the conventional cell
Cell: a = 9.132 Å
In ×4 at 0.5000 0.5000 0.0000; neighbours 8 O at 2.25 Å
Cu ×24 at 0.7500 0.7500 0.0000; neighbours 4 O at 1.90 Å
O ×32 at 0.8579 0.8579 0.1421; neighbours 3 Cu at 1.90 Å, 1 In at 2.25 Å
Volume 190.4 Å³ per formula unit, formation energy -318 kcal/mol

### CuIn2O4
Space group I4/mmm (No. 139), 14 atoms in the conventional cell
Cell: a = 3.774 Å, c = 11.016 Å
In ×4 at 0.0000 0.0000 0.3474; neighbours 8 O at 2.17–2.53 Å
Cu ×2 at 0.0000 0.0000 0.0000; neighbours 4 O at 1.89 Å
O ×4 at 0.0000 0.5000 0.2500; neighbours 4 In at 2.17 Å
O ×4 at 0.0000 0.5000 0.0000; neighbours 2 Cu at 1.89 Å, 4 In at 2.53 Å
Volume 78.4 Å³ per formula unit, formation energy -218 kcal/mol